## Polymorphs of Mo3WSe2S6 (calculated, ±8 kJ/mol)

A) P3m1, 295.5 Å³ per formula unit, relative energy 0.0 kJ/mol; a = 3.178 Å, c = 33.780 Å
   Mo: 0 to 6 S at 2.40 Å, 0 to 6 Se at 2.50 Å
   W: 6 S at 2.41 Å
   Se: 3 Mo at 2.50 Å
   S: 0 to 3 W at 2.41 Å, 0 to 3 Mo at 2.40 Å
B) P3m1, 291.9 Å³ per formula unit, relative energy 0.8 kJ/mol; a = 3.179 Å, c = 33.355 Å
   Mo: 0 to 6 Se at 2.50 Å, 0 to 6 S at 2.40 Å
   W: 6 S at 2.41 Å
   Se: 3 Mo at 2.50 Å
   S: 0 to 3 Mo at 2.40 Å, 0 to 3 W at 2.41 Å
C) P3m1, 295.8 Å³ per formula unit, relative energy 19.8 kJ/mol; a = 3.180 Å, c = 33.774 Å
   Mo: 6 S at 2.40 Å
   W: 6 Se at 2.51 Å
   Se: 3 W at 2.51 Å
   S: 3 Mo at 2.40 Å
D) P3m1, 295.5 Å³ per formula unit, relative energy 0.7 kJ/mol; a = 3.177 Å, c = 33.801 Å
   Mo: 0 to 6 S at 2.40 Å, 0 to 6 Se at 2.50 Å
   W: 6 S at 2.41 Å
   Se: 3 Mo at 2.50 Å
   S: 0 to 3 Mo at 2.40 Å, 0 to 3 W at 2.41 Å
E) P3m1, 291.6 Å³ per formula unit, relative energy 20.2 kJ/mol; a = 3.179 Å, c = 33.319 Å
   Mo: 6 S at 2.40 Å
   W: 6 Se at 2.51 Å
   Se: 3 W at 2.51 Å
   S: 3 Mo at 2.40 Å
F) P3m1, 291.9 Å³ per formula unit, relative energy 1.4 kJ/mol; a = 3.178 Å, c = 33.376 Å
   Mo: 0 to 6 S at 2.40 Å, 0 to 6 Se at 2.50 Å
   W: 6 S at 2.41 Å
   Se: 3 Mo at 2.50 Å
   S: 0 to 3 W at 2.41 Å, 0 to 3 Mo at 2.40 Å

* * *

## Polymorphs of MgMo2WSe2S4 (±7 meV/atom)

1) P-6m2, 187.3 Å³ per formula unit, energy above the lowest 0 meV/atom
   Mg: 2 S at 2.68 Å
   Mo: 6 S at 2.41 Å
   W: 6 Se at 2.51 Å
   Se: 3 W at 2.51 Å
   S: 3 Mo at 2.41 Å, 0 to 1 Mg at 2.68 Å

2) P1, 286.7 Å³ per formula unit, energy above the lowest 32 meV/atom
   Mg: 1 S at 2.68 Å, 1 Se at 2.91 Å
   Mo: 6 S at 2.41 Å
   W: 6 Se at 2.51 Å
   Se: 3 W at 2.51 Å, 0 to 1 Mg at 2.91 Å
   S: 3 Mo at 2.41 Å, 0 to 1 Mg at 2.68 Å

3) P1, 284.7 Å³ per formula unit, energy above the lowest 32 meV/atom
   Mg: 1 S at 2.68 Å, 1 Se at 2.91 Å
   Mo: 6 S at 2.41 Å
   W: 6 Se at 2.51 Å
   Se: 3 W at 2.51 Å, 0 to 1 Mg at 2.91 Å
   S: 3 Mo at 2.41 Å, 0 to 1 Mg at 2.68 Å